# Crystal structures (calculated, ±3 kJ/mol per atom)

### Na9Fe3P8O29
Space group P-3c1 (No. 165), 98 atoms in the conventional cell
Cell: a = 9.907 Å, c = 14.585 Å
Na ×12 at 0.3595 0.2561 0.5535; neighbours 5 O at 2.25–2.75 Å
Na ×2 at 0.0000 0.0000 0.5000; neighbours 6 O at 2.44 Å
Na ×4 at 0.6667 0.3333 0.3791; neighbours 7 O at 2.30–2.97 Å
Fe ×6 at 0.4351 0.4351 0.7500; neighbours 6 O at 1.97–2.01 Å
P ×12 at 0.3116 0.2249 0.3382; neighbours 4 O at 1.50–1.59 Å
P ×4 at 0.6667 0.3333 0.6411; neighbours 4 O at 1.53 Å
O ×6 at 0.2099 0.2099 0.2500; neighbours 2 P at 1.59 Å
O ×12 at 0.2161 0.2191 0.0782; neighbours 1 P at 1.50 Å, 3 Na at 2.26–2.44 Å
O ×12 at 0.3419 0.2533 0.8369; neighbours 1 P at 1.52 Å, 1 Fe at 2.01 Å, 2 Na at 2.30–2.97 Å
O ×12 at 0.4658 0.3782 0.3323; neighbours 1 P at 1.53 Å, 1 Fe at 2.00 Å, 1 Na at 2.35 Å
O ×12 at 0.5166 0.3240 0.6772; neighbours 1 P at 1.54 Å, 1 Fe at 1.97 Å, 1 Na at 2.25 Å
O ×4 at 0.6667 0.3333 0.0365; neighbours 1 P at 1.53 Å, 4 Na at 2.30–2.75 Å
Volume 619.9 Å³ per formula unit, formation energy -11583 kJ/mol

### SmCu3Te3
Space group R-3 (No. 148), 42 atoms in the conventional cell
Cell: a = 7.429 Å, c = 20.972 Å
Sm ×6 at 0.0000 0.0000 0.8344; neighbours 6 Te at 3.08 Å, 6 Cu at 3.49–3.59 Å, 3 Sm at 4.29 Å
Cu ×18 at 0.0205 0.6960 0.9580; neighbours 4 Te at 2.59–2.69 Å, 3 Cu at 2.93–3.28 Å, 2 Sm at 3.49–3.59 Å
Te ×18 at 0.9796 0.6493 0.7505; neighbours 4 Cu at 2.59–2.69 Å, 2 Sm at 3.08 Å
Volume 167.0 Å³ per formula unit, formation energy -476 kJ/mol

### Er2TeO2
Space group P-3m1 (No. 164), 5 atoms in the conventional cell
Cell: a = 3.851 Å, c = 7.100 Å
Er ×2 at 0.6667 0.3333 0.1960; neighbours 4 O at 2.24–2.29 Å, 3 Te at 3.10 Å
Te ×1 at 0.0000 0.0000 0.5000; neighbours 6 Er at 3.10 Å
O ×2 at 0.6667 0.3333 0.8803; neighbours 4 Er at 2.24–2.29 Å
Volume 91.2 Å³ per formula unit, formation energy -1543 kJ/mol